# Li5CuF8 polymorphs (calculated, from a machine-learned potential, ±2 kcal/mol)

1) Cmmm, 132.4 Å³ per formula unit, energy above the lowest 6.7 kcal/mol; a = 5.657 Å, b = 8.111 Å, c = 5.773 Å
   Li (0.250, 0.250, 0.728): 6 F at 1.94–2.12 Å
   Li (0.500, 0.000, 0.500): 6 F at 1.91–1.99 Å
   Cu (0.500, 0.000, 0.000): 6 F at 1.86 Å
   F (0.500, 0.235, 0.500): 5 Li at 1.91–1.94 Å
   F (0.500, 0.231, 0.000): 1 Cu at 1.87 Å, 4 Li at 2.12 Å
   F (0.275, 0.000, 0.764): 1 Cu at 1.86 Å, 3 Li at 1.99–2.04 Å
2) R-3m, 133.7 Å³ per formula unit, energy above the lowest 0.0 kcal/mol; a = 5.675 Å, c = 14.378 Å
   Li (0.000, 0.000, 0.859): 4 F at 1.80–1.91 Å
   Li (0.333, 0.167, 0.667): 6 F at 1.90–2.04 Å
   Cu (0.667, 0.333, 0.833): 6 F at 1.87 Å
   F (0.821, 0.641, 0.910): 1 Cu at 1.87 Å, 3 Li at 1.91–2.04 Å
   F (0.000, 0.000, 0.734): 4 Li at 1.80–1.90 Å

---

# Li5CuP2O8 polymorphs

1) P1, 156.4 Å³ per formula unit, energy above the lowest 0.7 kcal/mol
   Li: 4 O at 1.89–2.04 Å
   Cu: 4 O at 2.02–2.20 Å
   P: 4 O at 1.53–1.55 Å
   O: 1 P at 1.53–1.55 Å, 1 to 3 Li at 1.89–2.04 Å, 0 to 2 Cu at 2.02–2.20 Å
2) P1, 156.8 Å³ per formula unit, energy above the lowest 1.9 kcal/mol
   Li: 4 O at 1.91–2.04 Å
   Cu: 4 O at 2.04–2.10 Å
   P: 4 O at 1.53 Å
   O: 1 P at 1.53 Å, 2 to 3 Li at 1.91–2.04 Å, 0 to 1 Cu at 2.04–2.10 Å
3) Pm, 156.2 Å³ per formula unit, energy above the lowest 0.0 kcal/mol
   Li: 4 O at 1.89–2.03 Å
   Cu: 4 O at 2.04–2.21 Å
   P: 4 O at 1.54 Å
   O: 1 P at 1.54 Å, 2 to 3 Li at 1.89–2.03 Å, 0 to 1 Cu at 2.04–2.21 Å